## Crystal structures (computed, machine-learned potential, ±3 kJ/mol per atom)

### Mn5FeO12
Space group C2/m (No. 12), 36 atoms in the conventional cell
Cell: a = 4.923 Å, b = 8.559 Å, c = 9.020 Å, β = 90.19 °
Mn ×4 at 0.0000 0.8334 0.0000
Mn ×4 at 0.5000 0.8333 0.5000
Mn ×2 at 0.0000 0.5000 0.0000
Fe ×2 at 0.0000 0.0000 0.5000
O ×8 at 0.8341 0.8344 0.3947
O ×8 at 0.8343 0.6667 0.1059
O ×4 at 0.1658 0.0000 0.8942
O ×4 at 0.3305 0.0000 0.3948
Volume 190.0 Å³ per formula unit, formation energy -2886 kJ/mol

---

### MnFe5O8
Space group R-3m (No. 166), 42 atoms in the conventional cell
Cell: a = 5.933 Å, c = 14.646 Å
Mn ×3 at 0.0000 0.0000 0.5000
Fe ×6 at 0.3333 0.6667 0.5439
Fe ×9 at 0.6667 0.8333 0.3333
O ×6 at 0.6667 0.3333 0.5879
O ×18 at 0.3222 0.1611 0.4104
Volume 148.9 Å³ per formula unit, formation energy -2352 kJ/mol

---

### Mn5FeO12
Space group C2/c (No. 15), 72 atoms in the conventional cell
Cell: a = 8.001 Å, b = 8.001 Å, c = 12.629 Å, β = 108.16 °
Mn ×4 at 0.5000 0.5000 0.0000
Mn ×8 at 0.5837 0.7517 0.1665
Mn ×8 at 0.8339 0.5015 0.1665
Fe ×4 at 0.7500 0.7500 0.0000
O ×8 at 0.5190 0.7373 0.0084
O ×8 at 0.7414 0.5149 0.0083
O ×8 at 0.8158 0.7386 0.1564
O ×8 at 0.5926 0.5147 0.1579
O ×8 at 0.5752 0.9887 0.1755
O ×8 at 0.3512 0.7648 0.1754
Volume 192.0 Å³ per formula unit, formation energy -2869 kJ/mol

---

### Mn2FeO6
Space group Cmce (No. 64), 36 atoms in the conventional cell
Cell: a = 8.538 Å, b = 4.913 Å, c = 9.014 Å
Mn ×8 at 0.6667 0.5000 0.0000
Fe ×4 at 0.0000 0.0000 0.5000
O ×16 at 0.6657 0.6653 0.6057
O ×8 at 0.0000 0.8312 0.1056
Volume 94.5 Å³ per formula unit, formation energy -1350 kJ/mol

---

### MnFeO3
Space group P1 (No. 1), 40 atoms in the conventional cell
Cell: a = 8.048 Å, b = 8.054 Å, c = 8.145 Å, α = 109.32 °, β = 108.85 °, γ = 109.37 °
Mn ×1 at 0.0035 0.0028 0.5038
Mn ×1 at 0.2465 0.0310 0.2811
Mn ×1 at 0.0316 0.2816 0.2512
Mn ×1 at 0.7793 0.7505 0.0290
Mn ×1 at 0.2805 0.7484 0.5295
Mn ×1 at 0.4999 0.5010 0.4974
Mn ×1 at 0.7440 0.4658 0.2139
Mn ×1 at 0.4983 0.0001 0.9989
Fe ×1 at 0.4615 0.2102 0.7497
Fe ×1 at 0.2554 0.5416 0.7914
Fe ×1 at 0.9977 0.4938 0.9982
Fe ×1 at 0.7125 0.2505 0.4656
Fe ×1 at 0.2085 0.2489 0.9605
Fe ×1 at 0.9671 0.7175 0.7548
Fe ×1 at 0.5347 0.7819 0.2488
Fe ×1 at 0.7491 0.9630 0.7081
O ×1 at 0.0421 0.7750 0.0494
O ×1 at 0.4962 0.2762 0.5414
O ×1 at 0.7403 0.7459 0.7881
O ×1 at 0.0564 0.5423 0.2769
O ×1 at 0.2167 0.9457 0.5000
O ×1 at 0.4422 0.2094 0.9980
O ×1 at 0.7244 0.4393 0.9552
O ×1 at 0.2333 0.7836 0.7922
O ×1 at 0.0118 0.0577 0.2897
O ×1 at 0.5358 0.9939 0.7497
O ×1 at 0.2911 0.5192 0.5606
O ×1 at 0.7593 0.7144 0.2526
O ×1 at 0.4502 0.9907 0.2433
O ×1 at 0.7323 0.5084 0.4562
O ×1 at 0.2505 0.2892 0.7393
O ×1 at 0.7684 0.2264 0.2260
O ×1 at 0.0053 0.9557 0.7203
O ×1 at 0.2749 0.5454 0.0483
O ×1 at 0.5495 0.7813 0.0002
O ×1 at 0.2580 0.2731 0.2179
O ×1 at 0.7812 0.0481 0.4994
O ×1 at 0.9550 0.4525 0.7236
O ×1 at 0.5124 0.7180 0.4496
O ×1 at 0.9428 0.2200 0.9403
Volume 51.3 Å³ per formula unit, formation energy -900 kJ/mol

---

### MnFe2O4
Space group P1 (No. 1), 70 atoms in the conventional cell
Cell: a = 5.980 Å, b = 5.988 Å, c = 24.676 Å, α = 83.09 °, β = 83.30 °, γ = 60.33 °
Mn: neighbours 4 to 6 O at 1.94–2.18 Å
Fe: neighbours 4 to 6 O at 1.88–2.11 Å
O: neighbours 0 to 2 Mn at 1.94–2.18 Å, 2 to 4 Fe at 1.88–2.11 Å
Volume 76.0 Å³ per formula unit, formation energy -1230 kJ/mol

---

### Mn3Fe3O8
Space group Cm (No. 8), 28 atoms in the conventional cell
Cell: a = 10.482 Å, b = 5.920 Å, c = 5.973 Å, β = 124.60 °
Mn ×2 at 0.3710 0.0000 0.6212
Mn ×2 at 0.4954 0.5000 0.9882
Mn ×2 at 0.3766 0.0000 0.1256
Fe ×4 at 0.1270 0.7538 0.6286
Fe ×2 at 0.2546 0.5000 0.2633
O ×4 at 0.3857 0.2370 0.4044
O ×2 at 0.1203 0.0000 0.3956
O ×2 at 0.1346 0.5000 0.8724
O ×2 at 0.1328 0.0000 0.8565
O ×4 at 0.3574 0.7741 0.8356
O ×2 at 0.1240 0.5000 0.3902
Volume 152.6 Å³ per formula unit, formation energy -2537 kJ/mol

---

### Mn2FeO6
Space group P-1 (No. 2), 36 atoms in the conventional cell
Cell: a = 5.626 Å, b = 5.629 Å, c = 13.874 Å, α = 89.54 °, β = 89.77 °, γ = 60.37 °
Mn ×2 at 0.3303 0.3358 0.1667
Mn ×2 at 0.1649 0.6682 0.3332
Mn ×2 at 0.6651 0.1680 0.3332
Mn ×1 at 0.0000 0.0000 0.5000
Mn ×1 at 0.5000 0.0000 0.0000
Fe ×2 at 0.8351 0.8319 0.6668
Fe ×1 at 0.0000 0.5000 0.0000
Fe ×1 at 0.5000 0.5000 0.0000
O ×2 at 0.8494 0.8511 0.4124
O ×2 at 0.2975 0.8531 0.4117
O ×2 at 0.0325 0.4830 0.2546
O ×2 at 0.4804 0.4851 0.2537
O ×2 at 0.3309 0.3327 0.4032
O ×2 at 0.1487 0.7009 0.5883
O ×2 at 0.4784 0.0370 0.2546
O ×2 at 0.9991 0.0035 0.2632
O ×2 at 0.8187 0.8140 0.9218
O ×2 at 0.3701 0.8129 0.9213
O ×2 at 0.8166 0.3672 0.9228
O ×2 at 0.6679 0.6637 0.0697
Volume 95.5 Å³ per formula unit, formation energy -1345 kJ/mol

### MnFe2O4
Space group Fd-3m (No. 227), 56 atoms in the conventional cell, origin choice 2
Cell: a = 8.494 Å
Mn ×8 at 0.8750 0.3750 0.3750; neighbours 4 O at 2.02 Å
Fe ×16 at 0.7500 0.5000 0.7500; neighbours 6 O at 2.02 Å
O ×32 at 0.9875 0.2625 0.9875; neighbours 1 Mn at 2.02 Å, 3 Fe at 2.02 Å
Volume 76.6 Å³ per formula unit, formation energy -1248 kJ/mol
Same arrangement of atoms: MnV2O4, HgFe2O4, CoCr2O4, CdAl2Se4

---

### MnFe2O4
Space group Cmcm (No. 63), 28 atoms in the conventional cell
Cell: a = 2.906 Å, b = 9.634 Å, c = 9.859 Å
Mn ×4 at 0.5000 0.3823 0.2500; neighbours 6 O at 2.12–2.26 Å
Fe ×8 at 0.0000 0.3686 0.9261; neighbours 6 O at 1.93–2.06 Å
O ×4 at 0.5000 0.5000 0.0000; neighbours 4 Fe at 2.06 Å
O ×4 at 0.0000 0.4571 0.7500; neighbours 2 Fe at 1.93 Å, 2 Mn at 2.12 Å
O ×8 at 0.0000 0.7294 0.8878; neighbours 3 Fe at 2.01–2.06 Å, 2 Mn at 2.26 Å
Volume 69.0 Å³ per formula unit, formation energy -1209 kJ/mol